Mixtures of solids and their lowest-energy products at 0 K (calculated, from a machine-learned potential)

GeS + Pb = Ge + PbS
Formation energies (kcal/mol): GeS -14; Pb 0; Ge 0; PbS -23.
ΔE = 1×(0) + 1×(-23) − 1×(-14) − 1×(0) = -9 ± 2 kcal/mol

EuSe + SiSe2: no products of lower energy found

CdBr2 + WBr4: no products of lower energy found

BeBr2 + Co: no products of lower energy found

* * *

PbSe + Ho2Se3: no products of lower energy found
3 SiO2 + 5 Mn = Mn3Si + 2 MnSiO3   -31 ± 30 kJ/mol